Crystal structures (computed, ±1.2 kcal/mol per atom)

### Ce5CuPb3
Space group P6_3/mcm (No. 193), 18 atoms in the conventional cell
Cell: a = 9.558 Å, c = 6.730 Å
Ce ×6 at 0.7365 0.7365 0.7500; neighbours 2 Cu at 3.03 Å, 5 Pb at 3.24–3.55 Å, 10 Ce at 3.94–4.36 Å
Ce ×4 at 0.6667 0.3333 0.0000; neighbours 8 Ce at 3.36–3.94 Å, 6 Pb at 3.42 Å
Cu ×2 at 0.0000 0.0000 0.0000; neighbours 6 Ce at 3.03 Å
Pb ×6 at 0.3820 0.3820 0.7500; neighbours 9 Ce at 3.24–3.55 Å
Volume 266.2 Å³ per formula unit, formation energy -137 kcal/mol

---

### LiMn2P4O14
Space group P1 (No. 1), 84 atoms in the conventional cell
Cell: a = 9.397 Å, b = 9.444 Å, c = 10.998 Å, α = 89.09 °, β = 80.59 °, γ = 89.39 °
Li: neighbours 3 to 4 O at 1.73–2.13 Å
Mn: neighbours 6 O at 1.84–2.59 Å
P: neighbours 4 O at 1.45–1.65 Å
O: neighbours 1 to 2 P at 1.45–1.65 Å, 0 to 2 Li at 1.73–2.13 Å, 0 to 2 Mn at 1.84–2.59 Å
Volume 240.7 Å³ per formula unit, formation energy -1082 kcal/mol

---

### Ca4Al6WO16
Space group Aea2 (No. 41), 216 atoms in the conventional cell
Cell: a = 26.051 Å, b = 13.034 Å, c = 9.287 Å
Ca ×8 at 0.1199 0.0129 0.2557; neighbours 7 O at 2.30–3.00 Å
Ca ×8 at 0.2501 0.7620 0.2520; neighbours 7 O at 2.35–2.68 Å
Ca ×8 at 0.3611 0.9749 0.2192; neighbours 6 O at 2.36–2.61 Å
Ca ×8 at 0.5168 0.7316 0.2976; neighbours 6 O at 2.30–2.96 Å
Al ×8 at 0.9370 0.8870 0.5244; neighbours 4 O at 1.74–1.75 Å
Al ×8 at 0.1854 0.3754 0.5014; neighbours 4 O at 1.75 Å
Al ×8 at 0.4406 0.8649 0.5057; neighbours 4 O at 1.74–1.77 Å
Al ×8 at 0.7572 0.9973 0.2435; neighbours 4 O at 1.71–1.76 Å
Al ×4 at 0.5000 0.0000 0.7563; neighbours 4 O at 1.73 Å
Al ×8 at 0.8096 0.8741 0.4877; neighbours 4 O at 1.71–1.75 Å
Al ×4 at 0.0000 0.0000 0.7728; neighbours 4 O at 1.75 Å
W ×8 at 0.1367 0.7393 0.4977; neighbours 4 O at 1.76–1.79 Å
O ×8 at 0.5466 0.0697 0.6664; neighbours 2 Al at 1.73–1.75 Å, 2 Ca at 2.34–2.56 Å
O ×8 at 0.2861 0.0474 0.1203; neighbours 2 Al at 1.71 Å, 1 Ca at 2.36 Å
O ×8 at 0.9838 0.1125 0.8666; neighbours 2 Al at 1.74–1.76 Å, 1 Ca at 2.30 Å
O ×8 at 0.4456 0.0335 0.1728; neighbours 2 Al at 1.74 Å, 1 Ca at 2.37 Å
O ×8 at 0.7195 0.0734 0.3561; neighbours 2 Al at 1.74 Å, 2 Ca at 2.48–2.54 Å
O ×8 at 0.2925 0.1054 0.8081; neighbours 2 Al at 1.73 Å, 2 Ca at 2.38–2.62 Å
O ×8 at 0.3783 0.8938 0.4489; neighbours 2 Al at 1.75 Å, 1 Ca at 2.42 Å
O ×8 at 0.7099 0.2488 0.5169; neighbours 2 Al at 1.73 Å, 2 Ca at 2.43–2.68 Å
O ×8 at 0.9093 0.1787 0.4141; neighbours 1 W at 1.78 Å, 2 Ca at 2.31–3.00 Å
O ×8 at 0.1268 0.0856 0.4870; neighbours 2 Al at 1.74 Å, 2 Ca at 2.35–2.61 Å
O ×8 at 0.9544 0.7613 0.5636; neighbours 2 Al at 1.74–1.77 Å, 2 Ca at 2.33–2.96 Å
O ×8 at 0.8950 0.3624 0.5857; neighbours 1 W at 1.76 Å, 1 Ca at 2.30 Å
O ×8 at 0.6783 0.8118 0.3649; neighbours 1 W at 1.77 Å, 1 Ca at 2.35 Å
O ×8 at 0.1946 0.9209 0.1772; neighbours 2 Al at 1.75 Å, 2 Ca at 2.40–2.62 Å
O ×8 at 0.4662 0.0894 0.8577; neighbours 2 Al at 1.74 Å, 2 Ca at 2.34–2.63 Å
O ×8 at 0.1717 0.8144 0.6257; neighbours 1 W at 1.79 Å, 2 Ca at 2.42–2.45 Å
Volume 394.2 Å³ per formula unit, formation energy -2054 kcal/mol